Crystal structures of HoAsSe (computed, from a machine-learned potential, ±7 meV/atom)

a) Pnma, 64.6 Å³ per formula unit, relative energy 0 meV/atom; a = 17.122 Å, b = 3.869 Å, c = 3.901 Å
   Ho (0.861, 0.250, 0.233): 5 Se at 2.86–2.97 Å, 4 As at 3.02–3.10 Å
   As (0.501, 0.750, 0.215): 2 As at 2.56 Å, 4 Ho at 3.02–3.10 Å
   Se (0.687, 0.250, 0.235): 5 Ho at 2.86–2.97 Å

b) P2_1/m, 64.6 Å³ per formula unit, relative energy 0 meV/atom; a = 3.900 Å, b = 3.868 Å, c = 8.562 Å, β = 90.7 °
   Ho (0.740, 0.750, 0.278): 5 Se at 2.86–2.97 Å, 4 As at 3.02–3.10 Å
   As (0.216, 0.750, 0.003): 2 As at 2.56 Å, 4 Ho at 3.02–3.10 Å
   Se (0.755, 0.750, 0.626): 5 Ho at 2.86–2.97 Å


Crystal structures of HoAsS

1) Pnma, 60.0 Å³ per formula unit, relative energy 0 meV/atom; a = 16.656 Å, b = 3.783 Å, c = 3.812 Å
   Ho (0.355, 0.250, 0.233): 5 S at 2.77–2.81 Å, 4 As at 3.03–3.09 Å
   As (0.001, 0.750, 0.220): 4 As at 2.53–2.85 Å, 4 Ho at 3.03–3.09 Å
   S (0.187, 0.250, 0.235): 5 Ho at 2.77–2.81 Å

2) P2_1/m, 60.1 Å³ per formula unit, relative energy 0 meV/atom; a = 3.813 Å, b = 3.783 Å, c = 8.329 Å, β = 90.7 °
   Ho (0.259, 0.250, 0.710): 5 S at 2.77–2.81 Å, 4 As at 3.03–3.09 Å
   As (0.780, 0.250, 0.998): 4 As at 2.53–2.85 Å, 4 Ho at 3.03–3.09 Å
   S (0.246, 0.250, 0.373): 5 Ho at 2.77–2.81 Å


Crystal structures of HoAuSn

A) F-43m, 72.0 Å³ per formula unit, energy above the lowest 0 meV/atom
   Ho: 4 Au at 2.86 Å, 6 Sn at 3.30 Å, 12 Ho at 4.67 Å
   Sn: 4 Au at 2.86 Å, 6 Ho at 3.30 Å
   Au: 4 Sn at 2.86 Å, 4 Ho at 2.86 Å
B) P6_3mc, 67.1 Å³ per formula unit, energy above the lowest 14 meV/atom
   Ho: 6 Au at 2.96–3.54 Å, 6 Sn at 3.11–3.35 Å, 8 Ho at 3.65–4.60 Å
   Sn: 4 Au at 2.75–2.93 Å, 6 Ho at 3.11–3.35 Å
   Au: 4 Sn at 2.75–2.93 Å, 6 Ho at 2.96–3.54 Å